# Relaxed crystal structures (computed, ±0.03 eV per atom)

### BeLa3GaS7
Space group P6_3 (No. 173), 24 atoms in the conventional cell
Cell: a = 10.058 Å, c = 6.042 Å
La ×6 at 0.8548 0.2467 0.7626; neighbours 8 S at 2.78–3.67 Å
Be ×2 at 0.6667 0.3333 0.3486; neighbours 4 S at 2.10–2.12 Å
Ga ×2 at 0.0000 0.0000 0.9818; neighbours 6 S at 2.39–2.57 Å
S ×6 at 0.9160 0.1394 0.2072; neighbours 2 Ga at 2.39–2.57 Å, 4 La at 3.00–3.67 Å
S ×6 at 0.5880 0.1095 0.4756; neighbours 1 Be at 2.12 Å, 3 La at 2.78–2.96 Å
S ×2 at 0.6667 0.3333 0.0014; neighbours 1 Be at 2.10 Å, 3 La at 2.84 Å
Volume 264.6 Å³ per formula unit, formation energy -22.49 eV per formula unit
Same arrangement of atoms: CdCe3AlS7, La3AlFeS7, Sm3MnAlS7, CoNd3AlS7

### BeGa2O4
Space group P2_1 (No. 4), 28 atoms in the conventional cell
Cell: a = 5.051 Å, b = 5.788 Å, c = 10.522 Å, β = 90.47 °
Be ×2 at 0.1673 0.7673 0.1608; neighbours 4 O at 1.64–1.68 Å
Be ×2 at 0.1816 0.7395 0.6673; neighbours 4 O at 1.60–1.69 Å
Ga ×2 at 0.3099 0.2748 0.1831; neighbours 4 O at 1.78–1.89 Å
Ga ×2 at 0.3253 0.4987 0.9181; neighbours 4 O at 1.82–1.90 Å
Ga ×2 at 0.1612 0.9696 0.4199; neighbours 4 O at 1.82–1.87 Å
Ga ×2 at 0.3343 0.2294 0.6739; neighbours 4 O at 1.83–1.87 Å
O ×2 at 0.6790 0.2484 0.1956; neighbours 1 Be at 1.60 Å, 2 Ga at 1.87 Å
O ×2 at 0.6998 0.4935 0.9075; neighbours 1 Be at 1.64 Å, 2 Ga at 1.89 Å
O ×2 at 0.2442 0.5293 0.0852; neighbours 1 Be at 1.64 Å, 2 Ga at 1.82 Å
O ×2 at 0.8564 0.7457 0.6688; neighbours 1 Be at 1.64 Å, 2 Ga at 1.78–1.85 Å
O ×2 at 0.8435 0.7740 0.1733; neighbours 1 Be at 1.64 Å, 2 Ga at 1.82–1.87 Å
O ×2 at 0.7915 0.9854 0.4110; neighbours 1 Be at 1.69 Å, 2 Ga at 1.84–1.87 Å
O ×2 at 0.2749 0.9625 0.5840; neighbours 1 Be at 1.63 Å, 2 Ga at 1.82–1.83 Å
O ×2 at 0.6963 0.2604 0.6927; neighbours 1 Be at 1.68 Å, 2 Ga at 1.84 Å
Volume 76.9 Å³ per formula unit, formation energy -16.65 eV per formula unit

### BeGaO3
Space group Amm2 (No. 38), 10 atoms in the conventional cell
Cell: a = 2.853 Å, b = 4.402 Å, c = 8.904 Å
Be ×2 at 0.0000 0.5000 0.0186; neighbours 4 O at 1.62–1.66 Å
Ga ×2 at 0.5000 0.0000 0.2282; neighbours 5 O at 1.82–1.92 Å
O ×4 at 0.0000 0.2565 0.1605; neighbours 1 Be at 1.66 Å, 2 Ga at 1.92 Å
O ×2 at 0.5000 0.0000 0.4321; neighbours 2 Be at 1.62 Å, 1 Ga at 1.82 Å
Volume 55.9 Å³ per formula unit, formation energy -10.30 eV per formula unit

### BeSm2Ga2O7
Space group P-42_1m (No. 113), 24 atoms in the conventional cell
Cell: a = 7.593 Å, c = 5.126 Å
Sm ×4 at 0.3342 0.1658 0.5153; neighbours 8 O at 2.35–2.95 Å
Be ×2 at 0.0000 0.0000 0.0000; neighbours 4 O at 1.65 Å
Ga ×4 at 0.8485 0.6515 0.9710; neighbours 4 O at 1.81–1.84 Å
O ×2 at 0.5000 0.0000 0.1965; neighbours 2 Ga at 1.84 Å, 2 Sm at 2.42 Å
O ×4 at 0.8649 0.6351 0.3232; neighbours 1 Ga at 1.81 Å, 3 Sm at 2.35–2.44 Å
O ×8 at 0.8565 0.0946 0.1966; neighbours 1 Be at 1.65 Å, 1 Ga at 1.83 Å, 2 Sm at 2.35–2.95 Å
Volume 147.8 Å³ per formula unit, formation energy -36.27 eV per formula unit
Same arrangement of atoms: Sr2ZnSi2O7, Sr2MgSi2O7, Ba2MnGe2O7

# Relaxed crystal structures (±1.2 kcal/mol per atom)

BeGeP2
Space group I-42d (No. 122), 16 atoms in the conventional cell
Cell: a = 5.160 Å, c = 10.343 Å
Be ×4 at 0.0000 0.0000 0.5000; neighbours 4 P at 2.16 Å
Ge ×4 at 0.5000 0.5000 0.5000; neighbours 4 P at 2.32 Å
P ×8 at 0.2500 0.2236 0.3750; neighbours 2 Be at 2.16 Å, 2 Ge at 2.32 Å
Volume 68.9 Å³ per formula unit, formation energy -34 kcal/mol

---

BeRh2Ge
Space group Fm-3m (No. 225), 16 atoms in the conventional cell
Cell: a = 5.778 Å
Be ×4 at 0.0000 0.0000 0.5000; neighbours 8 Rh at 2.50 Å
Ge ×4 at 0.5000 0.0000 0.5000; neighbours 8 Rh at 2.50 Å
Rh ×8 at 0.2500 0.7500 0.2500; neighbours 4 Be at 2.50 Å, 4 Ge at 2.50 Å, 6 Rh at 2.89 Å
Volume 48.2 Å³ per formula unit, formation energy -58 kcal/mol

---

BeGe2Te
Space group F-43m (No. 216), 16 atoms in the conventional cell
Cell: a = 6.709 Å
Be ×4 at 0.2500 0.2500 0.7500; neighbours 4 Te at 2.91 Å
Ge ×4 at 0.2500 0.2500 0.2500; neighbours 4 Te at 2.91 Å
Ge ×4 at 0.0000 0.0000 0.0000
Te ×4 at 0.5000 0.5000 0.5000; neighbours 4 Ge at 2.91 Å, 4 Be at 2.91 Å
Volume 75.5 Å³ per formula unit, formation energy 61 kcal/mol